## Relaxed crystal structures (computed, from a machine-learned potential, ±0.03 eV/atom)

NaV6O15
Space group Cm (No. 8), 44 atoms in the conventional cell
Cell: a = 15.278 Å, b = 3.599 Å, c = 9.448 Å, β = 94.51 °
Na ×2 at 0.4253 0.5000 0.4105; neighbours 8 O at 2.35–2.98 Å
V ×2 at 0.1841 0.5000 0.9023; neighbours 6 O at 1.68–2.27 Å
V ×2 at 0.3171 0.0000 0.1086; neighbours 6 O at 1.60–2.31 Å
V ×2 at 0.3955 0.5000 0.8771; neighbours 6 O at 1.58–2.42 Å
V ×2 at 0.0891 0.0000 0.1164; neighbours 6 O at 1.62–2.26 Å
V ×2 at 0.1032 0.5000 0.5842; neighbours 5 O at 1.60–1.92 Å
V ×2 at 0.2149 0.0000 0.4183; neighbours 6 O at 1.60–2.70 Å
O ×2 at 0.4946 0.5000 0.0026; neighbours 2 V at 1.73–1.85 Å
O ×2 at 0.1892 0.0000 0.9610; neighbours 4 V at 1.88–2.31 Å
O ×2 at 0.3000 0.5000 0.0690; neighbours 4 V at 1.85–2.42 Å
O ×2 at 0.3746 0.0000 0.9252; neighbours 3 V at 1.89–2.00 Å
O ×2 at 0.1192 0.5000 0.0845; neighbours 3 V at 1.89–2.05 Å
O ×2 at 0.0957 0.5000 0.7835; neighbours 2 V at 1.69–1.90 Å
O ×2 at 0.3970 0.0000 0.2292; neighbours 1 V at 1.60 Å, 2 Na at 2.50 Å
O ×2 at 0.2684 0.5000 0.7983; neighbours 2 V at 1.68–2.02 Å
O ×2 at 0.2233 0.0000 0.2352; neighbours 3 V at 1.74–2.26 Å
O ×2 at 0.4338 0.5000 0.7271; neighbours 1 V at 1.58 Å, 1 Na at 2.98 Å
O ×2 at 0.0552 0.0000 0.2742; neighbours 2 V at 1.62–2.70 Å, 1 Na at 2.45 Å
O ×2 at 0.1798 0.5000 0.4320; neighbours 3 V at 1.88–1.92 Å
O ×2 at 0.1394 0.0000 0.5857; neighbours 3 V at 1.88–2.03 Å
O ×2 at 0.0037 0.5000 0.5183; neighbours 1 V at 1.60 Å, 2 Na at 2.35 Å
O ×2 at 0.3149 0.0000 0.4818; neighbours 1 V at 1.60 Å, 2 Na at 2.59 Å
Volume 258.9 Å³ per formula unit, formation energy -2.373 eV/atom

NaV13O18
Space group R-3 (No. 148), 96 atoms in the conventional cell
Cell: a = 12.740 Å, c = 7.055 Å
Na ×3 at 0.3333 0.6667 0.6667; neighbours 12 O at 3.00 Å
V ×18 at 0.6320 0.5660 0.4942; neighbours 6 O at 1.96–2.08 Å, 2 V at 2.80–2.86 Å
V ×18 at 0.7283 0.8411 0.4776; neighbours 6 O at 2.01–2.09 Å, 3 V at 2.52–2.86 Å
V ×3 at 0.0000 0.0000 0.5000; neighbours 6 O at 2.04 Å
O ×18 at 0.7742 0.6033 0.3300; neighbours 4 V at 1.96–2.07 Å, 1 Na at 3.00 Å
O ×18 at 0.7385 0.7145 0.6527; neighbours 5 V at 2.03–2.09 Å
O ×18 at 0.8755 0.8545 0.3486; neighbours 4 V at 1.98–2.09 Å, 1 Na at 3.01 Å
Volume 330.6 Å³ per formula unit, formation energy -2.407 eV/atom
Same arrangement of atoms: SrV13O18, BaV13O18

Na2V13O22
Space group P2_1/c (No. 14), 74 atoms in the conventional cell
Cell: a = 7.561 Å, b = 13.683 Å, c = 9.976 Å, β = 131.19 °
Na ×4 at 0.4921 0.0935 0.1493; neighbours 10 O at 2.58–3.03 Å
V ×4 at 0.7496 0.8180 0.5641; neighbours 6 O at 1.92–2.07 Å, 1 V at 2.87 Å
V ×4 at 0.7553 0.1833 0.6908; neighbours 6 O at 1.93–2.04 Å, 2 V at 2.86 Å
V ×4 at 0.9609 0.5002 0.7341; neighbours 6 O at 1.86–2.09 Å, 2 V at 2.80–2.85 Å
V ×4 at 0.0045 0.3489 0.5606; neighbours 6 O at 1.88–2.09 Å, 3 V at 2.70–2.86 Å
V ×4 at 0.0102 0.6517 0.9457; neighbours 6 O at 1.88–2.07 Å, 2 V at 2.70–2.80 Å
V ×2 at 0.5000 0.0000 0.5000; neighbours 6 O at 1.96–2.05 Å
V ×4 at 0.4973 0.1593 0.8272; neighbours 6 O at 1.92–2.07 Å
O ×4 at 0.7572 0.4242 0.5222; neighbours 3 V at 1.91–1.98 Å, 2 Na at 2.76–3.00 Å
O ×4 at 0.7438 0.5734 0.7267; neighbours 3 V at 1.88–2.05 Å, 2 Na at 2.74–2.92 Å
O ×4 at 0.7654 0.0807 0.5488; neighbours 4 V at 1.92–2.07 Å
O ×4 at 0.7604 0.9223 0.7106; neighbours 4 V at 1.99–2.09 Å, 1 Na at 3.03 Å
O ×4 at 0.0078 0.9078 0.6141; neighbours 3 V at 1.86–2.07 Å, 1 Na at 2.85 Å
O ×4 at 0.0125 0.0944 0.8929; neighbours 3 V at 1.88–2.04 Å, 1 Na at 2.73 Å
O ×4 at 0.0043 0.2503 0.7111; neighbours 4 V at 1.96–2.02 Å
O ×4 at 0.2401 0.2430 0.6105; neighbours 4 V at 1.98–2.09 Å, 1 Na at 2.80 Å
O ×4 at 0.2462 0.7552 0.1328; neighbours 4 V at 1.96–2.07 Å, 1 Na at 2.81 Å
O ×4 at 0.5042 0.0976 0.6460; neighbours 4 V at 1.96–2.03 Å
O ×4 at 0.5018 0.2399 0.9917; neighbours 3 V at 1.92–1.96 Å, 1 Na at 2.58 Å
Volume 388.4 Å³ per formula unit, formation energy -2.490 eV/atom